# Crystal structure (computed, ±0.7 kcal/mol per atom)

MgCuLaO3
Space group Pm (No. 6), 6 atoms in the conventional cell
Cell: a = 5.414 Å, b = 3.587 Å, c = 5.585 Å, β = 116.42 °
La ×1; neighbours 6 O at 2.31–3.29 Å
Mg ×1; neighbours 4 O at 1.92–2.04 Å
Cu ×1; neighbours 2 O at 1.81–1.84 Å
O ×1; neighbours 1 Cu at 1.81 Å, 1 Mg at 1.92 Å, 2 La at 2.41 Å
O ×1; neighbours 1 Cu at 1.84 Å, 1 Mg at 2.03 Å, 2 La at 2.39 Å
O ×1; neighbours 2 Mg at 2.04 Å, 2 La at 2.31–3.29 Å
Volume 97.1 Å³ per formula unit, formation energy -349 kcal/mol

* * *

# Crystal structures

### K2NbCl6
Space group Cccm (No. 66), 36 atoms in the conventional cell
Cell: a = 9.316 Å, b = 9.785 Å, c = 10.375 Å
K ×4 at 0.0000 0.0000 0.2500; neighbours 12 Cl at 3.20–3.90 Å
K ×4 at 0.0000 0.5000 0.2500; neighbours 12 Cl at 3.26–3.81 Å
Nb ×4 at 0.2500 0.7500 0.5000; neighbours 6 Cl at 2.37–2.44 Å
Cl ×8 at 0.2500 0.2500 0.2353; neighbours 1 Nb at 2.44 Å, 4 K at 3.38 Å
Cl ×8 at 0.2003 0.0075 0.0000; neighbours 1 Nb at 2.42 Å, 4 K at 3.20–3.81 Å
Cl ×8 at 0.5002 0.2020 0.5000; neighbours 1 Nb at 2.37 Å, 4 K at 3.26–3.90 Å
Volume 236.4 Å³ per formula unit, formation energy -385 kcal/mol

### CuV2O6
Space group C2/m (No. 12), 18 atoms in the conventional cell
Cell: a = 9.135 Å, b = 3.532 Å, c = 6.422 Å, β = 110.46 °
V ×4 at 0.6933 0.5000 0.1566; neighbours 6 O at 1.65–2.58 Å
Cu ×2 at 0.5000 0.5000 0.5000; neighbours 6 O at 1.88–2.23 Å
O ×4 at 0.5296 0.5000 0.2244; neighbours 2 V at 1.70–2.58 Å, 1 Cu at 1.88 Å
O ×4 at 0.8426 0.5000 0.3938; neighbours 1 V at 1.65 Å, 2 Cu at 2.23 Å
O ×4 at 0.8071 0.5000 0.9327; neighbours 3 V at 1.86–2.05 Å
Volume 97.1 Å³ per formula unit, formation energy -417 kcal/mol

### Li2NiTi3O8
Space group P31c (No. 159), 28 atoms in the conventional cell
Cell: a = 5.857 Å, c = 9.591 Å
Li ×2 at 0.3333 0.6667 0.8982; neighbours 4 O at 1.95–2.01 Å
Li ×2 at 0.0000 0.0000 0.9962; neighbours 4 O at 1.76–1.92 Å
Ti ×6 at 0.1269 0.7899 0.2149; neighbours 6 O at 1.82–2.14 Å
Ni ×2 at 0.3333 0.6667 0.4868; neighbours 6 O at 2.08–2.13 Å
O ×2 at 0.3333 0.6667 0.1075; neighbours 3 Ti at 1.98 Å, 1 Li at 2.01 Å
O ×2 at 0.0000 0.0000 0.3127; neighbours 1 Li at 1.76 Å, 3 Ti at 1.97 Å
O ×6 at 0.1645 0.8442 0.6032; neighbours 2 Ti at 1.84–2.14 Å, 1 Li at 1.92 Å, 1 Ni at 2.08 Å
O ×6 at 0.0306 0.5124 0.3328; neighbours 2 Ti at 1.82–2.13 Å, 1 Li at 1.95 Å, 1 Ni at 2.13 Å
Volume 142.5 Å³ per formula unit, formation energy -902 kcal/mol
Same arrangement of atoms: Li2MnV3O8, Li2FeTi3O8, Li2MnTi3O8, Li2NiCr3O8